Crystal structure (calculated, ±0.05 eV/atom)

### MnRu2Al
Space group Fm-3m (No. 225), 16 atoms in the conventional cell
Cell: a = 5.942 Å
Mn ×4 at 0.0000 0.0000 0.0000; neighbours 8 Ru at 2.57 Å, 6 Al at 2.97 Å
Al ×4 at 0.5000 0.0000 0.0000; neighbours 8 Ru at 2.57 Å, 6 Mn at 2.97 Å
Ru ×8 at 0.7500 0.2500 0.7500; neighbours 4 Mn at 2.57 Å, 4 Al at 2.57 Å, 6 Ru at 2.97 Å
Volume 52.5 Å³ per formula unit, formation energy -0.404 eV/atom
Same arrangement of atoms: VFe2Al, Er2IrPd, Sc2RhPt, MnPd2Al